# Mixtures of solids and their lowest-energy products at 0 K (computed, machine-learned potential)

La2S3 + Ce → CeS + 2 LaS
Formation energies (kJ/mol): La2S3 -1201.4; Ce 0.0; CeS -458.6; LaS -460.5.
ΔE = 1×(-458.6) + 2×(-460.5) − 1×(-1201.4) − 1×(0.0) ≈ -178 ± 20 kJ/mol

Lu2Te3 + PdTe2: no products of lower energy found

ThCl4 + Au: no products of lower energy found

HgF2 + ScF3: no products of lower energy found

2 MoCl4 + Pt → 2 MoCl3 + PtCl2
Formation energies (kJ/mol): MoCl4 -462.66; Pt 0.00; MoCl3 -415.20; PtCl2 -132.44.
ΔE = 2×(-415.20) + 1×(-132.44) − 2×(-462.66) − 1×(0.00) ≈ -38 ± 20 kJ/mol

3 PdCl2 + 2 Rh → 3 Pd + 2 RhCl3
Formation energies (kJ/mol): PdCl2 -180; Rh 0; Pd 0; RhCl3 -309.
ΔE = 3×(0) + 2×(-309) − 3×(-180) − 2×(0) = -78 ± 20 kJ/mol

Rh2O3 + UO3 → Rh2UO6
Formation energies (kJ/mol): Rh2O3 -413; UO3 -1243; Rh2UO6 -1689.
ΔE = 1×(-1689) − 1×(-413) − 1×(-1243) = -33 ± 14 kJ/mol

Bi2Te3 + 3 K2Te → 2 K3BiTe3
Formation energies (kJ/mol): Bi2Te3 -83; K2Te -343; K3BiTe3 -601.
ΔE = 2×(-601) − 1×(-83) − 3×(-343) = -90 ± 40 kJ/mol

BaF2 + XeF6: no products of lower energy found

BeF2 + Nb: no products of lower energy found


AgF + Xe: no products of lower energy found
3 MnTe + 2 La ⟶ 3 Mn + La2Te3   -129 ± 7 kcal/mol


TlCl + DyCl3: no products of lower energy found
GdBr3 + CaBr2: no products of lower energy found


3 HgBr2 + 2 Fe -> Hg + 2 FeBr2 + Hg2Br2   -171 ± 20 kJ/mol
3 HgBr2 + 2 Tb -> 3 Hg + 2 TbBr3   -1075 ± 20 kJ/mol
PCl5 + ThCl4: no products of lower energy found
BBr3 + FeBr3: no products of lower energy found
2 PuSe2 + In -> InSe + Pu2Se3   -96 ± 30 kJ/mol
TlI3 + Dy -> Tl + DyI3   -454 ± 10 kJ/mol
PbS + La2S3: no products of lower energy found
DyCl3 + Ir: no products of lower energy found


HoF3 + Cd: no products of lower energy found
WS2 + B2S3: no products of lower energy found
OsO2 + Ir: no products of lower energy found
4 ReCl4 + Os → OsCl4 + 4 ReCl3   -0.46 ± 0.4 eV
TlI3 + NiI2: no products of lower energy found
3 Np2Se5 + 5 Pm2Se3 → 2 Np3Se5 + 10 PmSe2   -0.37 ± 1.2 eV
UTe3 + 2 Dy → U + Dy2Te3   -4.88 ± 0.2 eV
Ce2Se3 + Th → 2 CeSe + ThSe   -0.89 ± 0.2 eV


7 In2O3 + 21 Ba → 3 BaIn4 + 15 BaO + Ba3In2O6
Formation energies (eV): In2O3 -9.625; Ba 0.000; BaIn4 -2.348; BaO -5.729; Ba3In2O6 -27.595.
ΔE = 3×(-2.348) + 15×(-5.729) + 1×(-27.595) − 7×(-9.625) − 21×(0.000) ≈ -53.20 ± 0.8 eV

Lu2Se3 + MnSe → Lu2MnSe4
Formation energies (eV): Lu2Se3 -10.60; MnSe -1.92; Lu2MnSe4 -12.53.
ΔE = 1×(-12.53) − 1×(-10.60) − 1×(-1.92) = -0.01 ± 0.2 eV

BaBr2 + TbBr3: no products of lower energy found

Nd2O3 + Eu: no products of lower energy found

FeF3 + Ir: no products of lower energy found

13 HgO + 17 MoO2 → 13 Hg + Mo17O47
Formation energies (eV): HgO -0.9293; MoO2 -6.0943; Hg 0.0000; Mo17O47 -125.9098.
ΔE = 13×(0.0000) + 1×(-125.9098) − 13×(-0.9293) − 17×(-6.0943) ≈ -10.23 ± 0.8 eV

2 ReF7 + 7 Mg → 2 Re + 7 MgF2
Formation energies (eV): ReF7 -15.410; Mg 0.000; Re 0.000; MgF2 -11.684.
ΔE = 2×(0.000) + 7×(-11.684) − 2×(-15.410) − 7×(0.000) ≈ -50.97 ± 0.5 eV

PmI3 + SrI2: no products of lower energy found

Sc2S3 + EuS: no products of lower energy found

SmI3 + TiI4: no products of lower energy found